# Crystal structures (calculated, ±1.2 kcal/mol per atom)

FeH4Cl2O2
Space group C2/m (No. 12), 18 atoms in the conventional cell
Cell: a = 7.261 Å, b = 8.484 Å, c = 3.613 Å, β = 98.14 °
Fe ×2; neighbours 2 O at 2.06 Å, 4 Cl at 2.47–2.53 Å
H ×8; neighbours 1 O at 0.97 Å
Cl ×4; neighbours 2 Fe at 2.47–2.53 Å
O ×4; neighbours 2 H at 0.97 Å, 1 Fe at 2.06 Å
Volume 110.2 Å³ per formula unit, formation energy -243 kcal/mol

Bi13Mo6As3O42
Space group Pc (No. 7), 128 atoms in the conventional cell
Cell: a = 12.666 Å, b = 5.579 Å, c = 28.323 Å, β = 105.23 °
Bi: neighbours 5 to 8 O at 2.09–2.92 Å
Mo: neighbours 4 to 5 O at 1.71–2.71 Å
As: neighbours 3 O at 1.78–1.81 Å
O: neighbours 0 to 2 Mo at 1.71–2.71 Å, 0 to 4 Bi at 2.09–2.92 Å, 0 to 1 As at 1.78–1.81 Å
Volume 965.6 Å³ per formula unit, formation energy -2326 kcal/mol

Er2HfS5
Space group Pnma (No. 62), 32 atoms in the conventional cell
Cell: a = 11.413 Å, b = 7.642 Å, c = 7.174 Å
Er ×8; neighbours 8 S at 2.77–2.94 Å
Hf ×4; neighbours 7 S at 2.50–2.68 Å
S ×8; neighbours 2 Hf at 2.50–2.62 Å, 2 Er at 2.77–2.79 Å
S ×4; neighbours 1 Hf at 2.67 Å, 4 Er at 2.83–2.94 Å
S ×4; neighbours 1 Hf at 2.68 Å, 4 Er at 2.81–2.83 Å
S ×4; neighbours 1 Hf at 2.58 Å, 4 Er at 2.77–2.82 Å
Volume 156.4 Å³ per formula unit, formation energy -402 kcal/mol